Crystal structure (calculated, machine-learned potential, ±0.03 eV/atom)

### MgAlCrO4
Space group P1 (No. 1), 7 atoms in the conventional cell
Cell: a = 2.870 Å, b = 5.063 Å, c = 5.074 Å, α = 74.95 °, β = 88.68 °, γ = 88.44 °
Mg ×1 at 0.9849 0.7918 0.8005; neighbours 4 O at 1.89–2.03 Å
Al ×1 at 0.0137 0.4725 0.4700; neighbours 6 O at 1.87–1.99 Å
Cr ×1 at 0.4754 0.0911 0.0832; neighbours 5 O at 1.89–2.04 Å
O ×1 at 0.0038 0.1893 0.8027; neighbours 1 Al at 1.91 Å, 2 Cr at 1.95–2.04 Å, 1 Mg at 2.02 Å
O ×1 at 0.4974 0.6392 0.6446; neighbours 2 Mg at 1.89 Å, 2 Al at 1.98 Å
O ×1 at 0.9986 0.8123 0.1939; neighbours 1 Al at 1.92 Å, 2 Cr at 1.96–2.02 Å, 1 Mg at 2.03 Å
O ×1 at 0.5303 0.3251 0.3158; neighbours 2 Al at 1.87 Å, 1 Cr at 1.89 Å
Volume 71.2 Å³ per formula unit, formation energy -2.584 eV/atom

---

Crystal structure (±0.7 kcal/mol per atom)

### MgAlCrS4
Space group Imma (No. 74), 28 atoms in the conventional cell
Cell: a = 7.134 Å, b = 7.175 Å, c = 10.123 Å
Mg ×4 at 0.5000 0.2500 0.1266; neighbours 4 S at 2.40 Å
Al ×4 at 0.7500 0.2500 0.7500; neighbours 6 S at 2.41 Å
Cr ×4 at 0.5000 0.5000 0.5000; neighbours 6 S at 2.42 Å
S ×8 at 0.2266 0.2500 0.9870; neighbours 1 Al at 2.41 Å, 1 Mg at 2.41 Å, 2 Cr at 2.42 Å
S ×8 at 0.5000 0.0247 0.7382; neighbours 1 Mg at 2.40 Å, 2 Al at 2.41 Å, 1 Cr at 2.42 Å
Volume 129.5 Å³ per formula unit, formation energy −213 kcal/mol